NbCrGe polymorphs (computed, ±0.5 kcal/mol)

1) Amm2, 43.9 Å³ per formula unit, relative energy 14.9 kcal/mol
   Nb: 5 Ge at 2.85–2.90 Å, 4 Nb at 2.88–3.12 Å, 7 Cr at 2.92–3.00 Å
   Nb: 7 Ge at 2.79–3.00 Å, 5 Cr at 2.81–3.09 Å, 4 Nb at 3.00–3.12 Å
   Cr: 2 Cr at 2.40 Å, 4 Ge at 2.48–2.52 Å, 6 Nb at 2.93–3.09 Å
   Cr: 4 Cr at 2.40–2.54 Å, 2 Ge at 2.51–2.62 Å, 6 Nb at 2.81–2.96 Å
   Ge: 6 Cr at 2.51–2.62 Å, 6 Nb at 2.79–2.90 Å
   Ge: 4 Ge at 2.47–2.62 Å, 2 Cr at 2.49 Å, 6 Nb at 2.86–3.00 Å
   Ge: 2 Cr at 2.48 Å, 4 Ge at 2.51–2.62 Å, 6 Nb at 2.85–2.93 Å
2) P-62m, 44.2 Å³ per formula unit, relative energy 0.0 kcal/mol
   Nb: 5 Ge at 2.65–2.73 Å, 6 Cr at 2.84–2.92 Å, 6 Nb at 3.36–3.55 Å
   Cr: 4 Ge at 2.42–2.55 Å, 6 Nb at 2.84–2.92 Å, 4 Cr at 3.00–3.36 Å
   Ge: 3 Cr at 2.55 Å, 6 Nb at 2.65 Å
   Ge: 6 Cr at 2.42 Å, 3 Nb at 2.73 Å

* * *

Crystal structures (±5 kJ/mol per atom)

Nb3Ge
Space group I4/mcm (No. 140), 32 atoms in the conventional cell
Cell: a = 10.303 Å, c = 5.225 Å
Nb ×16 at 0.5814 0.7288 0.0000; neighbours 4 Ge at 2.74–2.96 Å, 11 Nb at 2.77–3.54 Å
Nb ×4 at 0.5000 0.0000 0.7500; neighbours 10 Nb at 2.61–3.20 Å, 4 Ge at 2.69 Å
Nb ×4 at 0.0000 0.0000 0.2500; neighbours 10 Nb at 2.61–2.82 Å
Ge ×8 at 0.6614 0.1614 0.0000; neighbours 10 Nb at 2.69–2.96 Å
Volume 69.3 Å³ per formula unit, formation energy -80 kJ/mol

K2MnP2Se6
Space group P2_1/c (No. 14), 22 atoms in the conventional cell
Cell: a = 6.523 Å, b = 12.747 Å, c = 8.626 Å, β = 123.42 °
K ×4 at 0.3379 0.6994 0.0546; neighbours 9 Se at 3.29–4.05 Å
Mn ×2 at 0.0000 0.0000 0.0000; neighbours 6 Se at 2.72–2.81 Å
P ×4 at 0.3506 0.0290 0.8602; neighbours 3 Se at 2.17 Å, 1 P at 2.23 Å
Se ×4 at 0.2001 0.1674 0.9125; neighbours 1 P at 2.18 Å, 1 Mn at 2.81 Å, 4 K at 3.33–4.05 Å
Se ×4 at 0.0714 0.9067 0.7472; neighbours 1 P at 2.18 Å, 1 Mn at 2.74 Å, 2 K at 3.29–3.46 Å
Se ×4 at 0.5371 0.0521 0.7178; neighbours 1 P at 2.17 Å, 1 Mn at 2.72 Å, 3 K at 3.44–3.58 Å
Volume 299.3 Å³ per formula unit, formation energy -815 kJ/mol

Pb4In2Sb4Se13
Space group Pbam (No. 55), 92 atoms in the conventional cell
Cell: a = 22.076 Å, b = 27.328 Å, c = 4.043 Å
In ×2 at 0.0000 0.0000 0.0000; neighbours 6 Se at 2.65–2.80 Å
In ×2 at 0.5000 0.0000 0.0000; neighbours 6 Se at 2.65–2.78 Å
In ×4 at 0.2218 0.8412 0.0000; neighbours 4 Se at 2.58–2.60 Å
Sb ×4 at 0.3854 0.9186 0.5000; neighbours 5 Se at 2.70–2.87 Å
Sb ×4 at 0.1525 0.9784 0.5000; neighbours 6 Se at 2.78–3.00 Å
Sb ×4 at 0.1400 0.1110 0.0000; neighbours 4 Se at 2.69–3.03 Å
Sb ×4 at 0.5195 0.8447 0.0000; neighbours 6 Se at 2.69–3.10 Å
Pb ×4 at 0.1265 0.2546 0.5000; neighbours 8 Se at 3.03–3.41 Å
Pb ×4 at 0.6882 0.9263 0.5000; neighbours 7 Se at 2.90–3.35 Å
Pb ×4 at 0.6683 0.7738 0.5000; neighbours 8 Se at 3.07–3.48 Å
Pb ×4 at 0.9676 0.1507 0.5000; neighbours 8 Se at 3.04–3.53 Å
Se ×4 at 0.5232 0.7796 0.5000; neighbours 2 Sb at 2.69 Å, 3 Pb at 3.21–3.53 Å
Se ×4 at 0.2445 0.8975 0.5000; neighbours 2 In at 2.59 Å, 1 Sb at 3.00 Å
Se ×4 at 0.0632 0.1874 0.0000; neighbours 1 Sb at 2.69 Å, 4 Pb at 3.07–3.09 Å
Se ×4 at 0.3803 0.9930 0.0000; neighbours 1 In at 2.65 Å, 2 Sb at 2.87 Å, 2 Pb at 3.35 Å
Se ×4 at 0.0802 0.9278 0.0000; neighbours 1 In at 2.65 Å, 2 Sb at 2.92 Å, 2 Pb at 3.13 Å
Se ×4 at 0.0626 0.0497 0.5000; neighbours 1 Sb at 2.78 Å, 2 In at 2.80 Å, 1 Pb at 3.47 Å
Se ×4 at 0.6487 0.8570 0.0000; neighbours 1 Sb at 2.87 Å, 4 Pb at 2.90–3.07 Å
Se ×4 at 0.8844 0.1996 0.0000; neighbours 1 In at 2.60 Å, 4 Pb at 3.04–3.09 Å
Se ×4 at 0.5069 0.9303 0.5000; neighbours 3 Sb at 2.70–3.10 Å, 2 In at 2.78 Å
Se ×4 at 0.2205 0.0213 0.0000; neighbours 3 Sb at 2.78–3.03 Å, 2 Pb at 3.19 Å
Se ×4 at 0.3929 0.8446 0.0000; neighbours 3 Sb at 2.79–2.86 Å, 2 Pb at 3.21 Å
Se ×4 at 0.2071 0.1481 0.5000; neighbours 2 Sb at 2.70 Å, 3 Pb at 3.08–3.48 Å
Se ×4 at 0.2290 0.2558 0.0000; neighbours 1 In at 2.58 Å, 4 Pb at 3.03–3.14 Å
Volume 609.8 Å³ per formula unit, formation energy -961 kJ/mol

Na7Zn2Sn2SiP5O24
Space group P1 (No. 1), 123 atoms in the conventional cell
Cell: a = 8.872 Å, b = 8.879 Å, c = 21.552 Å, α = 90.30 °, β = 90.22 °, γ = 119.92 °
Na: neighbours 6 to 10 O at 2.22–3.04 Å
Zn: neighbours 5 to 6 O at 1.93–2.28 Å
Si: neighbours 4 O at 1.58–1.66 Å
Sn: neighbours 6 O at 1.98–2.11 Å
P: neighbours 4 O at 1.49–1.59 Å
O: neighbours 0 to 1 P at 1.49–1.59 Å, 0 to 1 Sn at 1.98–2.11 Å, 1 to 3 Na at 2.22–3.04 Å, 0 to 1 Si at 1.58–1.66 Å, 0 to 1 Zn at 1.93–2.28 Å
Volume 490.5 Å³ per formula unit, formation energy -9602 kJ/mol

SrCa7Mn6Cr2O23
Space group P1 (No. 1), 39 atoms in the conventional cell
Cell: a = 7.478 Å, b = 7.528 Å, c = 7.539 Å, α = 89.98 °, β = 89.78 °, γ = 89.75 °
Sr ×1 at 0.2579 0.7594 0.7553; neighbours 11 O at 2.42–3.04 Å
Ca ×1 at 0.2482 0.7331 0.2619; neighbours 11 O at 2.30–3.04 Å
Ca ×1 at 0.2797 0.2792 0.7398; neighbours 10 O at 2.28–3.11 Å
Ca ×1 at 0.2451 0.2361 0.2606; neighbours 12 O at 2.33–3.07 Å
Ca ×1 at 0.7458 0.7509 0.7480; neighbours 11 O at 2.29–3.06 Å
Ca ×1 at 0.7349 0.7222 0.2524; neighbours 10 O at 2.35–3.08 Å
Ca ×1 at 0.7640 0.2659 0.7489; neighbours 11 O at 2.30–3.11 Å
Ca ×1 at 0.7103 0.2451 0.2518; neighbours 10 O at 2.31–3.05 Å
Mn ×1 at 0.9972 0.0030 0.4935; neighbours 5 O at 1.89–1.99 Å
Mn ×1 at 0.0030 0.4939 0.9972; neighbours 6 O at 1.89–2.32 Å
Mn ×1 at 0.0008 0.4960 0.4996; neighbours 6 O at 1.88–1.95 Å
Mn ×1 at 0.5029 0.9981 0.5066; neighbours 6 O at 1.89–1.94 Å
Mn ×1 at 0.5018 0.4968 0.0024; neighbours 6 O at 1.88–1.92 Å
Mn ×1 at 0.5031 0.4995 0.5009; neighbours 6 O at 1.89–1.91 Å
Cr ×1 at 0.9871 0.0082 0.0194; neighbours 5 O at 1.71–1.98 Å
Cr ×1 at 0.4953 0.9992 0.0066; neighbours 6 O at 1.92–1.97 Å
O ×1 at 0.9605 0.0634 0.2392; neighbours 1 Cr at 1.72 Å, 1 Mn at 1.99 Å, 3 Ca at 2.31–3.08 Å
O ×1 at 0.9640 0.5218 0.7448; neighbours 2 Mn at 1.88–1.94 Å, 3 Ca at 2.37–2.98 Å, 1 Sr at 2.84 Å
O ×1 at 0.0409 0.4813 0.2463; neighbours 2 Mn at 1.90–1.93 Å, 4 Ca at 2.39–3.05 Å
O ×1 at 0.4556 0.0252 0.7527; neighbours 1 Mn at 1.90 Å, 1 Cr at 1.95 Å, 3 Ca at 2.32–2.99 Å, 1 Sr at 2.49 Å
O ×1 at 0.5487 0.9736 0.2615; neighbours 1 Mn at 1.89 Å, 1 Cr at 1.97 Å, 4 Ca at 2.35–3.00 Å
O ×1 at 0.5333 0.4704 0.7505; neighbours 2 Mn at 1.91 Å, 3 Ca at 2.31–2.65 Å, 1 Sr at 2.99 Å
O ×1 at 0.4796 0.5308 0.2523; neighbours 2 Mn at 1.90 Å, 4 Ca at 2.30–2.83 Å
O ×1 at 0.2456 0.9653 0.0540; neighbours 2 Cr at 1.92–1.98 Å, 2 Ca at 2.35–2.57 Å, 1 Sr at 2.74 Å
O ×1 at 0.2502 0.9670 0.4712; neighbours 2 Mn at 1.92 Å, 3 Ca at 2.36–3.11 Å, 1 Sr at 2.65 Å
O ×1 at 0.2528 0.5201 0.9690; neighbours 2 Mn at 1.89 Å, 1 Sr at 2.42 Å, 3 Ca at 2.51–3.07 Å
O ×1 at 0.2537 0.5292 0.5278; neighbours 2 Mn at 1.89–1.92 Å, 1 Sr at 2.44 Å, 3 Ca at 2.48–2.99 Å
O ×1 at 0.7492 0.0372 0.9653; neighbours 2 Cr at 1.84–1.95 Å, 3 Ca at 2.37–2.71 Å
O ×1 at 0.7546 0.0264 0.5594; neighbours 2 Mn at 1.89–1.94 Å, 3 Ca at 2.30–2.86 Å
O ×1 at 0.7544 0.4607 0.0325; neighbours 2 Mn at 1.89–1.92 Å, 4 Ca at 2.34–3.06 Å
O ×1 at 0.7534 0.4637 0.4648; neighbours 2 Mn at 1.89–1.91 Å, 4 Ca at 2.32–3.04 Å
O ×1 at 0.9708 0.7819 0.9808; neighbours 1 Cr at 1.73 Å, 1 Mn at 2.18 Å, 3 Ca at 2.45–2.99 Å, 1 Sr at 2.74 Å
O ×1 at 0.9679 0.7524 0.4737; neighbours 2 Mn at 1.91–1.95 Å, 3 Ca at 2.43–2.65 Å, 1 Sr at 3.04 Å
O ×1 at 0.0397 0.2007 0.9104; neighbours 1 Cr at 1.71 Å, 3 Ca at 2.28–3.07 Å, 1 Mn at 2.32 Å
O ×1 at 0.0402 0.2496 0.5333; neighbours 2 Mn at 1.89–1.91 Å, 3 Ca at 2.39–2.63 Å
O ×1 at 0.5369 0.7442 0.9777; neighbours 1 Mn at 1.89 Å, 1 Cr at 1.96 Å, 3 Ca at 2.33–3.04 Å, 1 Sr at 2.68 Å
O ×1 at 0.5354 0.7472 0.5283; neighbours 2 Mn at 1.89–1.91 Å, 3 Ca at 2.29–2.95 Å, 1 Sr at 2.69 Å
O ×1 at 0.4648 0.2520 0.0371; neighbours 1 Mn at 1.88 Å, 1 Cr at 1.93 Å, 4 Ca at 2.35–3.11 Å
O ×1 at 0.4709 0.2491 0.4725; neighbours 2 Mn at 1.91 Å, 4 Ca at 2.33–3.03 Å
Volume 424.4 Å³ per formula unit, formation energy -9662 kJ/mol

LaPtSn
Space group Pnma (No. 62), 12 atoms in the conventional cell
Cell: a = 7.544 Å, b = 4.659 Å, c = 7.983 Å
La ×4 at 0.4858 0.7500 0.8047; neighbours 6 Pt at 3.11–3.56 Å, 6 Sn at 3.25–3.42 Å, 6 La at 3.87–4.66 Å
Sn ×4 at 0.6758 0.2500 0.5840; neighbours 4 Pt at 2.72–2.88 Å, 6 La at 3.25–3.42 Å
Pt ×4 at 0.7943 0.2500 0.9099; neighbours 4 Sn at 2.72–2.88 Å, 6 La at 3.11–3.56 Å
Volume 70.1 Å³ per formula unit, formation energy -325 kJ/mol

* * *

Na3NbSi3GeO12 polymorphs (±7 meV/atom)

A) Cc, 239.0 Å³ per formula unit, relative energy 1 meV/atom
   Na: 6 to 8 O at 2.27–2.96 Å
   Nb: 6 O at 1.86–2.06 Å
   Si: 4 O at 1.59–1.64 Å
   Ge: 6 O at 1.82–1.96 Å
   O: 1 Si at 1.59–1.64 Å, 0 to 1 Ge at 1.82–1.96 Å, 0 to 3 Na at 2.27–2.96 Å, 0 to 1 Nb at 1.86–2.06 Å

B) Cc, 239.6 Å³ per formula unit, relative energy 0 meV/atom
   Na: 6 to 8 O at 2.27–2.97 Å
   Nb: 6 O at 1.87–2.03 Å
   Si: 4 O at 1.60–1.64 Å
   Ge: 6 O at 1.84–1.97 Å
   O: 1 Si at 1.60–1.64 Å, 0 to 1 Ge at 1.84–1.97 Å, 0 to 3 Na at 2.27–2.97 Å, 0 to 1 Nb at 1.87–2.03 Å

* * *

Crystal structures (±5 kJ/mol per atom)

### Nb10Ge7
Space group P-31m (No. 162), 17 atoms in the conventional cell
Cell: a = 7.769 Å, c = 5.376 Å
Nb ×6 at 0.0000 0.7372 0.2286; neighbours 6 Ge at 2.51–2.95 Å, 10 Nb at 3.15–3.56 Å
Nb ×2 at 0.3333 0.6667 0.5000; neighbours 8 Nb at 2.69–3.25 Å, 6 Ge at 2.74 Å
Nb ×2 at 0.6667 0.3333 0.0000; neighbours 8 Nb at 2.69–3.15 Å, 6 Ge at 2.76 Å
Ge ×6 at 0.0000 0.3913 0.2542; neighbours 9 Nb at 2.69–2.95 Å
Ge ×1 at 0.0000 0.0000 0.5000; neighbours 6 Nb at 2.51 Å
Volume 281.0 Å³ per formula unit, formation energy -920 kJ/mol

---

### MgBiAsO6
Space group P1 (No. 1), 18 atoms in the conventional cell
Cell: a = 4.994 Å, b = 6.349 Å, c = 8.181 Å, α = 68.65 °, β = 89.29 °, γ = 88.53 °
Mg ×1 at 0.7501 0.8373 0.9413; neighbours 6 O at 2.01–2.49 Å
Mg ×1 at 0.2363 0.1605 0.0530; neighbours 5 O at 2.02–2.09 Å
Bi ×1 at 0.1737 0.7267 0.5873; neighbours 7 O at 2.21–2.69 Å
Bi ×1 at 0.6980 0.2804 0.4162; neighbours 7 O at 2.21–2.75 Å
As ×1 at 0.2511 0.6164 0.1804; neighbours 4 O at 1.66–1.72 Å
As ×1 at 0.7313 0.3744 0.8128; neighbours 4 O at 1.66–1.72 Å
O ×1 at 0.8767 0.1346 0.9513; neighbours 1 As at 1.68 Å, 2 Mg at 2.02 Å
O ×1 at 0.3557 0.5330 0.3940; neighbours 1 As at 1.72 Å, 2 Bi at 2.28–2.48 Å
O ×1 at 0.1262 0.0010 0.3156; neighbours 1 O at 1.51 Å, 1 Mg at 2.09 Å, 1 Bi at 2.28 Å
O ×1 at 0.3818 0.4100 0.1223; neighbours 1 As at 1.66 Å, 1 Mg at 2.02 Å, 1 Bi at 2.75 Å
O ×1 at 0.3875 0.8601 0.0479; neighbours 1 As at 1.69 Å, 2 Mg at 2.03–2.05 Å
O ×1 at 0.9676 0.0093 0.6487; neighbours 1 O at 1.51 Å, 2 Bi at 2.25–2.44 Å, 1 Mg at 2.49 Å
O ×1 at 0.3897 0.0134 0.3990; neighbours 1 O at 1.51 Å, 2 Bi at 2.21–2.36 Å
O ×1 at 0.8615 0.5816 0.8641; neighbours 1 As at 1.67 Å, 1 Mg at 2.01 Å, 1 Bi at 2.62 Å
O ×1 at 0.6679 0.0052 0.6762; neighbours 1 O at 1.51 Å, 1 Mg at 2.08 Å, 1 Bi at 2.21 Å
O ×1 at 0.4009 0.3466 0.8157; neighbours 1 As at 1.66 Å, 1 Mg at 2.04 Å, 1 Bi at 2.69 Å
O ×1 at 0.9183 0.6457 0.1789; neighbours 1 As at 1.67 Å, 1 Mg at 2.06 Å, 1 Bi at 2.68 Å
O ×1 at 0.8257 0.4637 0.5951; neighbours 1 As at 1.72 Å, 2 Bi at 2.28–2.43 Å
Volume 120.8 Å³ per formula unit, formation energy -1329 kJ/mol

---

### Mo5As4
Space group I4/m (No. 87), 18 atoms in the conventional cell
Cell: a = 9.394 Å, c = 3.143 Å
Mo ×8 at 0.0516 0.6589 0.0000; neighbours 5 As at 2.58–2.87 Å, 8 Mo at 2.72–3.24 Å
Mo ×2 at 0.5000 0.5000 0.5000; neighbours 8 As at 2.64 Å, 6 Mo at 3.14–3.24 Å
As ×8 at 0.3253 0.6427 0.0000; neighbours 7 Mo at 2.58–2.87 Å
Volume 138.7 Å³ per formula unit, formation energy -115 kJ/mol

---

### LiCuH2PO5
Space group P2_1/c (No. 14), 40 atoms in the conventional cell
Cell: a = 9.283 Å, b = 6.706 Å, c = 6.802 Å, β = 94.36 °
Li ×4 at 0.3478 0.4269 0.4179; neighbours 4 O at 1.98–2.15 Å
Cu ×4 at 0.9947 0.2782 0.2694; neighbours 4 O at 1.91–1.94 Å
P ×4 at 0.1996 0.4823 0.0281; neighbours 4 O at 1.51–1.58 Å
H ×4 at 0.3978 0.7289 0.1116; neighbours 1 O at 0.98 Å
H ×4 at 0.4470 0.9052 0.2444; neighbours 1 O at 0.97 Å
O ×4 at 0.0849 0.5185 0.1842; neighbours 1 P at 1.58 Å, 2 Cu at 1.93 Å
O ×4 at 0.1812 0.8520 0.3745; neighbours 1 P at 1.53 Å, 1 Cu at 1.91 Å
O ×4 at 0.1677 0.2284 0.4413; neighbours 1 P at 1.55 Å, 1 Cu at 1.94 Å, 1 Li at 2.15 Å
O ×4 at 0.3485 0.4863 0.1327; neighbours 1 P at 1.51 Å, 1 Li at 1.98 Å
O ×4 at 0.4345 0.8662 0.1075; neighbours 2 H at 0.97–0.98 Å, 2 Li at 2.02–2.08 Å
Volume 105.6 Å³ per formula unit, formation energy -1736 kJ/mol